Crystal structures (calculated, ±0.03 eV/atom)

### MgTiGe2O6
Space group C2/c (No. 15), 40 atoms in the conventional cell
Cell: a = 10.486 Å, b = 8.554 Å, c = 5.026 Å, β = 102.08 °
Mg ×4 at 0.5000 0.1754 0.2500; neighbours 6 O at 2.03–2.56 Å
Ti ×4 at 0.5000 0.6004 0.2500; neighbours 6 O at 1.85–2.11 Å
Ge ×8 at 0.7132 0.8740 0.3721; neighbours 4 O at 1.85–1.89 Å, 1 Ge at 2.52 Å
O ×8 at 0.6472 0.0446 0.1557; neighbours 2 Ge at 1.85–1.86 Å, 1 Mg at 2.04 Å
O ×8 at 0.5989 0.2505 0.6192; neighbours 1 Ti at 1.85 Å, 1 Ge at 1.88 Å, 1 Mg at 2.03 Å
O ×8 at 0.8909 0.9216 0.3887; neighbours 1 Ge at 1.89 Å, 2 Ti at 1.94–2.11 Å, 1 Mg at 2.56 Å
Volume 110.2 Å³ per formula unit, formation energy −2.365 eV/atom

### MgTi2Ge2O6
Space group P1 (No. 1), 11 atoms in the conventional cell
Cell: a = 4.984 Å, b = 4.985 Å, c = 7.593 Å, α = 88.70 °, β = 71.19 °, γ = 60.93 °
Mg ×1 at 0.4435 0.2815 0.8487; neighbours 3 O at 2.02–2.04 Å
Ti ×1 at 0.6645 0.1487 0.4672; neighbours 6 O at 1.88–2.22 Å, 1 Ti at 2.61 Å
Ti ×1 at 0.3455 0.8519 0.4996; neighbours 6 O at 1.93–2.20 Å, 1 Ti at 2.61 Å
Ge ×1 at 0.1891 0.4018 0.2184; neighbours 3 O at 1.81–1.84 Å
Ge ×1 at 0.8085 0.5980 0.7851; neighbours 3 O at 1.88–1.90 Å
O ×1 at 0.4305 0.4510 0.3400; neighbours 1 Ge at 1.84 Å, 2 Ti at 1.88–2.14 Å
O ×1 at 0.7959 0.7498 0.3331; neighbours 1 Ge at 1.81 Å, 2 Ti at 1.95–2.00 Å
O ×1 at 0.1192 0.1077 0.3418; neighbours 1 Ge at 1.84 Å, 2 Ti at 1.93–2.06 Å
O ×1 at 0.8620 0.9136 0.6676; neighbours 1 Ge at 1.88 Å, 1 Mg at 2.04 Å, 2 Ti at 2.10–2.20 Å
O ×1 at 0.2278 0.2331 0.6779; neighbours 1 Ge at 1.90 Å, 1 Mg at 2.02 Å, 2 Ti at 2.08 Å
O ×1 at 0.5579 0.5408 0.6633; neighbours 1 Ge at 1.90 Å, 1 Mg at 2.02 Å, 2 Ti at 2.06–2.22 Å
Volume 154.0 Å³ per formula unit, formation energy −2.313 eV/atom

### MgTi2Ge2O6
Space group R-3 (No. 148), 33 atoms in the conventional cell
Cell: a = 5.237 Å, c = 14.980 Å
Mg ×3 at 0.6667 0.3333 0.3333; neighbours 6 O at 2.12 Å
Ti ×6 at 0.3333 0.6667 0.4705; neighbours 6 O at 2.10–2.15 Å
Ge ×6 at 0.0000 0.0000 0.6196; neighbours 3 O at 1.87 Å
O ×18 at 0.2935 0.3538 0.5702; neighbours 1 Ge at 1.87 Å, 2 Ti at 2.10–2.15 Å, 1 Mg at 2.12 Å
Volume 118.6 Å³ per formula unit, formation energy −2.314 eV/atom

### MgVGe2O6
Space group C2/c (No. 15), 40 atoms in the conventional cell
Cell: a = 9.651 Å, b = 9.003 Å, c = 5.135 Å, β = 100.10 °
Mg ×4 at 0.5000 0.7712 0.7500; neighbours 6 O at 2.01–2.20 Å
V ×4 at 0.5000 0.5871 0.2500; neighbours 6 O at 2.09–2.16 Å
Ge ×8 at 0.6969 0.0950 0.7899; neighbours 4 O at 1.70–1.80 Å
O ×8 at 0.6390 0.9313 0.6009; neighbours 2 Ge at 1.80 Å, 1 Mg at 2.20 Å
O ×8 at 0.6154 0.7590 0.1160; neighbours 1 Ge at 1.70 Å, 1 Mg at 2.01 Å, 1 V at 2.09 Å
O ×8 at 0.8796 0.0964 0.8624; neighbours 1 Ge at 1.74 Å, 1 Mg at 2.10 Å, 2 V at 2.12–2.16 Å
Volume 109.8 Å³ per formula unit, formation energy −2.300 eV/atom

### Mg3V2Ge3O12
Space group C2/c (No. 15), 160 atoms in the conventional cell
Cell: a = 11.947 Å, b = 16.970 Å, c = 10.244 Å, β = 124.89 °
Mg ×8 at 0.8102 0.5617 0.1263; neighbours 8 O at 2.23–2.45 Å
Mg ×8 at 0.4109 0.6966 0.3573; neighbours 6 O at 2.13–2.37 Å
Mg ×4 at 0.5000 0.8749 0.2500; neighbours 8 O at 2.24–2.40 Å
Mg ×4 at 0.5000 0.6077 0.7500; neighbours 6 O at 2.12–2.36 Å
V ×4 at 0.2500 0.7500 0.5000; neighbours 6 O at 1.98–2.02 Å
V ×4 at 0.5000 0.0000 0.5000; neighbours 6 O at 1.97–2.01 Å
V ×4 at 0.2500 0.7500 0.0000; neighbours 6 O at 1.98–2.01 Å
V ×4 at 0.0000 0.0000 0.0000; neighbours 6 O at 1.97–2.02 Å
Ge ×8 at 0.7498 0.6236 0.7547; neighbours 4 O at 1.74–1.76 Å
Ge ×8 at 0.4394 0.8132 0.8816; neighbours 4 O at 1.74–1.76 Å
Ge ×8 at 0.3102 0.5631 0.1289; neighbours 4 O at 1.74–1.76 Å
O ×8 at 0.0118 0.5910 0.1279; neighbours 1 Ge at 1.75 Å, 1 V at 1.98 Å, 2 Mg at 2.23–2.45 Å
O ×8 at 0.6792 0.7995 0.2874; neighbours 1 Ge at 1.74 Å, 1 V at 2.01 Å, 2 Mg at 2.14–2.33 Å
O ×8 at 0.6112 0.5109 0.9091; neighbours 1 Ge at 1.74 Å, 1 V at 2.02 Å, 2 Mg at 2.16–2.30 Å
O ×8 at 0.2112 0.6893 0.3088; neighbours 1 Ge at 1.74 Å, 1 V at 2.02 Å, 2 Mg at 2.14–2.32 Å
O ×8 at 0.6412 0.9589 0.4754; neighbours 1 Ge at 1.75 Å, 1 V at 1.97 Å, 2 Mg at 2.27–2.40 Å
O ×8 at 0.2667 0.6429 0.5884; neighbours 1 Ge at 1.76 Å, 1 V at 1.99 Å, 2 Mg at 2.30–2.36 Å
O ×8 at 0.4195 0.7948 0.0361; neighbours 1 Ge at 1.76 Å, 1 V at 1.99 Å, 2 Mg at 2.27–2.35 Å
O ×8 at 0.4419 0.7390 0.5713; neighbours 1 Ge at 1.74 Å, 1 V at 1.98 Å, 1 Mg at 2.13 Å
O ×8 at 0.5787 0.6014 0.6098; neighbours 1 Ge at 1.75 Å, 1 V at 1.97 Å, 1 Mg at 2.12 Å
O ×8 at 0.3482 0.5620 0.3218; neighbours 1 Ge at 1.76 Å, 1 V at 1.99 Å, 2 Mg at 2.24–2.37 Å
O ×8 at 0.3621 0.6595 0.1316; neighbours 1 Ge at 1.74 Å, 1 V at 1.98 Å, 1 Mg at 2.13 Å
O ×8 at 0.3664 0.9493 0.2876; neighbours 1 Ge at 1.75 Å, 1 V at 2.01 Å, 2 Mg at 2.24–2.36 Å
Volume 213.0 Å³ per formula unit, formation energy −2.469 eV/atom

### MgV4Ge4O16
Space group P1 (No. 1), 25 atoms in the conventional cell
Cell: a = 4.248 Å, b = 4.519 Å, c = 12.671 Å, α = 94.12 °, β = 90.04 °, γ = 90.17 °
Mg ×1 at 0.3596 0.9534 0.4310; neighbours 6 O at 2.00–2.40 Å
V ×1 at 0.8532 0.5270 0.4402; neighbours 6 O at 2.03–2.29 Å, 1 V at 2.77 Å
V ×1 at 0.5011 0.7653 0.9301; neighbours 6 O at 1.83–2.08 Å, 2 V at 2.72–2.74 Å
V ×1 at 0.5040 0.2869 0.0514; neighbours 6 O at 1.80–1.98 Å, 2 V at 2.72–2.74 Å
V ×1 at 0.9648 0.1699 0.6047; neighbours 5 O at 1.79–1.95 Å, 1 V at 2.77 Å
Ge ×1 at 0.9933 0.8197 0.1725; neighbours 6 O at 1.82–2.00 Å
Ge ×1 at 0.4644 0.3528 0.2675; neighbours 5 O at 1.76–1.89 Å
Ge ×1 at 0.4840 0.7109 0.7006; neighbours 6 O at 1.85–1.95 Å
Ge ×1 at 0.0047 0.2495 0.8309; neighbours 6 O at 1.86–1.93 Å
O ×1 at 0.7733 0.0358 0.7180; neighbours 1 V at 1.79 Å, 2 Ge at 1.91–1.93 Å
O ×1 at 0.7298 0.5067 0.5945; neighbours 2 V at 1.84–2.03 Å, 1 Ge at 1.89 Å
O ×1 at 0.7577 0.0929 0.9375; neighbours 2 V at 1.83–1.96 Å, 1 Ge at 1.89 Å
O ×1 at 0.8484 0.0339 0.4615; neighbours 3 V at 1.94–2.29 Å, 2 Mg at 2.14–2.23 Å
O ×1 at 0.7212 0.5663 0.8186; neighbours 1 V at 1.87 Å, 2 Ge at 1.89–1.95 Å
O ×1 at 0.7305 0.1379 0.1709; neighbours 2 Ge at 1.82–1.89 Å, 1 V at 1.95 Å
O ×1 at 0.7843 0.6273 0.2850; neighbours 2 Ge at 1.84–1.94 Å, 1 V at 2.07 Å
O ×1 at 0.7469 0.6187 0.0561; neighbours 2 V at 1.82–2.06 Å, 1 Ge at 1.97 Å
O ×1 at 0.2432 0.4411 0.9382; neighbours 2 V at 1.84–1.98 Å, 1 Ge at 1.86 Å
O ×1 at 0.2145 0.3920 0.7132; neighbours 2 Ge at 1.85–1.89 Å, 1 V at 1.95 Å
O ×1 at 0.2703 0.9134 0.8190; neighbours 1 V at 1.88 Å, 2 Ge at 1.89–1.93 Å
O ×1 at 0.2542 0.4962 0.1632; neighbours 2 Ge at 1.76–1.83 Å, 1 V at 1.96 Å
O ×1 at 0.2915 0.8962 0.5902; neighbours 1 V at 1.86 Å, 1 Ge at 1.87 Å, 1 Mg at 2.07 Å
O ×1 at 0.2481 0.9700 0.0550; neighbours 2 V at 1.80–2.08 Å, 1 Ge at 2.00 Å
O ×1 at 0.3600 0.4764 0.4074; neighbours 1 Ge at 1.87 Å, 2 V at 2.14–2.20 Å, 2 Mg at 2.16–2.40 Å
O ×1 at 0.2406 0.0154 0.2813; neighbours 2 Ge at 1.81–1.90 Å, 1 Mg at 2.00 Å
Volume 242.6 Å³ per formula unit, formation energy −2.102 eV/atom

### MgV4Ge4O16
Space group P1 (No. 1), 25 atoms in the conventional cell
Cell: a = 4.766 Å, b = 5.083 Å, c = 10.865 Å, α = 91.51 °, β = 91.37 °, γ = 93.51 °
Mg ×1 at 0.5331 0.0387 0.3849; neighbours 6 O at 1.89–2.25 Å
V ×1 at 0.0481 0.7144 0.4560; neighbours 6 O at 1.86–2.16 Å
V ×1 at 0.4208 0.7435 0.9348; neighbours 6 O at 1.69–2.10 Å, 1 V at 2.83 Å
V ×1 at 0.4087 0.2338 0.0626; neighbours 6 O at 1.89–2.13 Å, 1 V at 2.83 Å
V ×1 at 0.0997 0.2207 0.5872; neighbours 6 O at 1.70–2.21 Å
Ge ×1 at 0.9562 0.7018 0.1605; neighbours 5 O at 1.77–2.00 Å, 1 Ge at 2.82 Å
Ge ×1 at 0.4156 0.4938 0.2840; neighbours 5 O at 1.76–1.86 Å, 1 Ge at 2.82 Å
Ge ×1 at 0.5805 0.7212 0.6750; neighbours 6 O at 1.82–2.18 Å
Ge ×1 at 0.8694 0.2760 0.8528; neighbours 4 O at 1.77 Å
O ×1 at 0.8547 0.0715 0.7171; neighbours 2 Ge at 1.78–2.18 Å, 1 V at 1.99 Å
O ×1 at 0.8367 0.5640 0.5802; neighbours 1 Ge at 1.82 Å, 2 V at 1.86–2.21 Å
O ×1 at 0.6737 0.0855 0.9589; neighbours 1 Ge at 1.77 Å, 2 V at 1.89–2.06 Å
O ×1 at 0.8841 0.0590 0.4711; neighbours 2 V at 1.76–1.97 Å, 1 Mg at 1.89 Å
O ×1 at 0.7272 0.5831 0.8242; neighbours 2 Ge at 1.77–1.92 Å, 1 V at 2.10 Å
O ×1 at 0.5762 0.2087 0.2251; neighbours 1 Ge at 1.79 Å, 1 V at 1.93 Å, 1 Mg at 1.97 Å
O ×1 at 0.7458 0.6932 0.3038; neighbours 2 Ge at 1.82–1.87 Å, 1 V at 2.16 Å, 1 Mg at 2.25 Å
O ×1 at 0.6454 0.6025 0.0667; neighbours 1 Ge at 1.82 Å, 2 V at 1.95–2.13 Å
O ×1 at 0.1952 0.3837 0.9253; neighbours 1 Ge at 1.77 Å, 2 V at 1.98–2.06 Å
O ×1 at 0.3384 0.4223 0.6693; neighbours 1 V at 1.70 Å, 1 Ge at 1.85 Å
O ×1 at 0.3370 0.8546 0.7942; neighbours 1 V at 1.69 Å, 1 Ge at 1.90 Å
O ×1 at 0.1306 0.4051 0.1701; neighbours 2 Ge at 1.77–1.84 Å, 1 V at 2.01 Å
O ×1 at 0.3595 0.8970 0.5549; neighbours 1 Ge at 1.93 Å, 2 V at 1.98–2.15 Å, 1 Mg at 2.17 Å
O ×1 at 0.1666 0.8883 0.0532; neighbours 1 Ge at 1.81 Å, 2 V at 1.95–2.04 Å
O ×1 at 0.3081 0.3869 0.4292; neighbours 1 Ge at 1.76 Å, 2 V at 2.15–2.17 Å, 1 Mg at 2.17 Å
O ×1 at 0.2324 0.8061 0.2978; neighbours 2 Ge at 1.86–2.00 Å, 1 V at 2.00 Å, 1 Mg at 2.00 Å
Volume 262.5 Å³ per formula unit, formation energy −2.166 eV/atom

### MgV4Ge4O16
Space group P1 (No. 1), 25 atoms in the conventional cell
Cell: a = 4.914 Å, b = 5.201 Å, c = 10.948 Å, α = 91.28 °, β = 92.28 °, γ = 92.94 °
Mg ×1 at 0.9635 0.2504 0.2729; neighbours 6 O at 1.90–2.49 Å
V ×1 at 0.9565 0.7600 0.4304; neighbours 6 O at 1.87–2.37 Å, 1 V at 2.86 Å
V ×1 at 0.5017 0.7748 0.9304; neighbours 6 O at 1.73–2.12 Å
V ×1 at 0.4631 0.2726 0.0703; neighbours 6 O at 1.93–2.17 Å
V ×1 at 0.0740 0.2163 0.5777; neighbours 6 O at 1.69–2.32 Å, 1 V at 2.86 Å
Ge ×1 at 0.0369 0.7308 0.1301; neighbours 4 O at 1.73–1.79 Å
Ge ×1 at 0.5209 0.2777 0.3743; neighbours 4 O at 1.74–1.79 Å
Ge ×1 at 0.6007 0.6201 0.6894; neighbours 4 O at 1.70–1.83 Å
Ge ×1 at 0.9515 0.2867 0.8628; neighbours 4 O at 1.73–1.81 Å
O ×1 at 0.9057 0.1214 0.7242; neighbours 1 Ge at 1.73 Å, 1 V at 1.90 Å
O ×1 at 0.8245 0.5829 0.5738; neighbours 1 Ge at 1.72 Å, 2 V at 1.95–2.32 Å
O ×1 at 0.7320 0.1142 0.9654; neighbours 1 Ge at 1.81 Å, 2 V at 1.98–2.07 Å
O ×1 at 0.7487 0.0899 0.4607; neighbours 1 Ge at 1.78 Å, 2 V at 2.07 Å, 1 Mg at 2.49 Å
O ×1 at 0.7865 0.5778 0.8313; neighbours 2 Ge at 1.79 Å, 1 V at 2.10 Å
O ×1 at 0.5634 0.1339 0.2270; neighbours 1 Ge at 1.79 Å, 1 V at 1.93 Å, 1 Mg at 2.07 Å
O ×1 at 0.7221 0.5428 0.3319; neighbours 1 Ge at 1.74 Å, 1 V at 1.87 Å, 1 Mg at 2.08 Å
O ×1 at 0.7076 0.6316 0.0645; neighbours 1 Ge at 1.79 Å, 2 V at 1.93–2.17 Å
O ×1 at 0.2676 0.4201 0.9276; neighbours 1 Ge at 1.78 Å, 2 V at 1.99–2.12 Å
O ×1 at 0.3311 0.4020 0.6717; neighbours 1 Ge at 1.70 Å, 1 V at 1.82 Å
O ×1 at 0.4275 0.8556 0.7810; neighbours 1 V at 1.73 Å, 1 Ge at 1.83 Å
O ×1 at 0.1709 0.4348 0.1570; neighbours 1 Ge at 1.73 Å, 1 Mg at 1.90 Å, 1 V at 1.97 Å
O ×1 at 0.2327 0.9492 0.5370; neighbours 2 V at 1.69–1.96 Å
O ×1 at 0.2391 0.9217 0.0303; neighbours 1 Ge at 1.79 Å, 2 V at 1.90–2.11 Å
O ×1 at 0.2085 0.3843 0.4194; neighbours 1 Ge at 1.74 Å, 1 Mg at 2.05 Å, 2 V at 2.07–2.37 Å
O ×1 at 0.0632 0.8981 0.2698; neighbours 1 Ge at 1.74 Å, 1 Mg at 1.92 Å, 1 V at 1.99 Å
Volume 279.1 Å³ per formula unit, formation energy −2.154 eV/atom